# Crystal structures of TiNi2Cu (computed, ±7 meV/atom)

1) Pmmn, 48.0 Å³ per formula unit, relative energy 17 meV/atom
   Ti: 8 Ni at 2.53–2.57 Å, 6 Cu at 2.59–3.51 Å, 4 Ti at 3.66 Å
   Cu: 8 Ni at 2.49–2.62 Å, 6 Ti at 2.59–3.51 Å
   Ni: 4 Cu at 2.49–2.62 Å, 4 Ti at 2.53–2.57 Å, 4 Ni at 2.58–2.61 Å
2) I4/mmm, 47.9 Å³ per formula unit, relative energy 0 meV/atom
   Ti: 8 Ni at 2.55 Å, 6 Cu at 2.61–3.53 Å, 4 Ti at 3.69 Å
   Cu: 8 Ni at 2.55 Å, 6 Ti at 2.61–3.53 Å
   Ni: 4 Ti at 2.55 Å, 4 Cu at 2.55 Å, 4 Ni at 2.61 Å
3) P4/mmm, 48.8 Å³ per formula unit, relative energy 47 meV/atom
   Ti: 8 Ni at 2.54 Å, 2 Cu at 2.62 Å, 4 Ti at 3.05 Å
   Cu: 8 Ni at 2.51 Å, 2 Ti at 2.62 Å, 4 Cu at 3.05 Å
   Ni: 4 Cu at 2.51 Å, 4 Ti at 2.54 Å, 6 Ni at 2.57–3.05 Å

* * *

# Crystal structures of TiNi2In (±3 kJ/mol)

A) P4/mmm, 57.1 Å³ per formula unit, energy above the lowest 20.7 kJ/mol; a = 3.080 Å, c = 6.023 Å
   Ti (0.000, 0.000, 0.500): 8 Ni at 2.54 Å, 2 In at 3.01 Å, 4 Ti at 3.08 Å
   In (0.000, 0.000, 0.000): 8 Ni at 2.77 Å, 2 Ti at 3.01 Å, 4 In at 3.08 Å
   Ni (0.500, 0.500, 0.283): 4 Ti at 2.54 Å, 5 Ni at 2.61–3.08 Å, 4 In at 2.77 Å

B) Fm-3m, 55.8 Å³ per formula unit, energy above the lowest 0.0 kJ/mol; a = 6.064 Å
   Ti (0.000, 0.000, 0.000): 8 Ni at 2.63 Å, 6 In at 3.03 Å
   In (0.000, 0.000, 0.500): 8 Ni at 2.63 Å, 6 Ti at 3.03 Å
   Ni (0.250, 0.250, 0.750): 4 In at 2.63 Å, 4 Ti at 2.63 Å, 6 Ni at 3.03 Å